Crystal structures of Ho2Mo2C3 (calculated, ±7 meV/atom)

A) C2/m, 101.1 Å³ per formula unit, energy above the lowest 35 meV/atom
   Ho: 5 C at 2.40–2.55 Å, 7 Mo at 3.16–3.43 Å, 6 Ho at 3.34–3.75 Å
   Mo: 4 C at 2.03–2.12 Å, 4 Mo at 2.83–3.34 Å, 7 Ho at 3.16–3.43 Å
   C: 2 Mo at 2.03 Å, 4 Ho at 2.51 Å
   C: 3 Mo at 2.10 Å, 3 Ho at 2.40–2.55 Å

B) C2/m, 100.4 Å³ per formula unit, energy above the lowest 0 meV/atom
   Ho: 5 C at 2.42–2.50 Å, 7 Mo at 3.14–3.46 Å, 6 Ho at 3.30–3.76 Å
   Mo: 4 C at 2.06–2.16 Å, 4 Mo at 2.86–3.30 Å, 7 Ho at 3.14–3.46 Å
   C: 3 Mo at 2.10–2.16 Å, 3 Ho at 2.42–2.48 Å
   C: 2 Mo at 2.06 Å, 4 Ho at 2.50 Å

---

Mixtures of solids and their lowest-energy products at 0 K

HoN + Ta3N5: no products of lower energy found
PdSe + Yb2Se3: no products of lower energy found
HoN + ErN: no products of lower energy found
14 TiO2 + 15 Ba -> 3 Ti3O + 5 Ba3TiO5   -25.48 ± 0.8 eV

---

HoN + Ca3N2: no products of lower energy found

CeSe2 + SnSe: no products of lower energy found

3 Ca3N2 + 6 In → 4 Ca2InN + CaIn2N2
Formation energies (eV): Ca3N2 -4.2157; In 0.0000; Ca2InN -2.9038; CaIn2N2 -2.0673.
ΔE = 4×(-2.9038) + 1×(-2.0673) − 3×(-4.2157) − 6×(0.0000) ≈ -1.04 ± 1.8 eV

K2Te + Eu → 2 K + EuTe
Formation energies (eV): K2Te -3.5568; Eu 0.0000; K 0.0000; EuTe -4.0020.
ΔE = 2×(0.0000) + 1×(-4.0020) − 1×(-3.5568) − 1×(0.0000) ≈ -0.45 ± 0.15 eV